Mixtures of solids and their lowest-energy products at 0 K (computed)

2 Bi2Se3 + 3 Zr = 4 Bi + 3 ZrSe2   -10.63 ± 0.5 eV
2 BeTe + 3 Pd = 2 BePd + PdTe2   -1.40 ± 0.3 eV
LuI3 + ErI3: no products of lower energy found
MoF6 + 3 Ba = Mo + 3 BaF2   -20.90 ± 0.2 eV


Yb2O3 + BeO: no products of lower energy found
8 Sm2Te3 + 24 PtTe → SmPt3 + 7 Pt3Te4 + 5 Sm3Te4   -72 ± 120 kJ/mol
Zn3N2 + TmN: no products of lower energy found
FeS + CaS: no products of lower energy found


CuBr2 + CaBr2: no products of lower energy found
Sc2S3 + SnS2: no products of lower energy found
3 GeSe + 2 Tb → 3 Ge + Tb2Se3   −9.37 ± 0.3 eV
NaF + Pr: no products of lower energy found
GeI2 + InI3: no products of lower energy found
BeI2 + Al: no products of lower energy found


2 Tl2O + Hf → 4 Tl + HfO2
Formation energies (kcal/mol): Tl2O -38.8; Hf 0.0; Tl 0.0; HfO2 -268.2.
ΔE = 4×(0.0) + 1×(-268.2) − 2×(-38.8) − 1×(0.0) ≈ -191 ± 3 kcal/mol

3 RuTe2 + 4 La → 3 Ru + 2 La2Te3
Formation energies (kcal/mol): RuTe2 -30.2; La 0.0; Ru 0.0; La2Te3 -210.9.
ΔE = 3×(0.0) + 2×(-210.9) − 3×(-30.2) − 4×(0.0) ≈ -331 ± 11 kcal/mol

PdF4 + 2 Cu → Pd + 2 CuF2
Formation energies (kcal/mol): PdF4 -131; Cu 0; Pd 0; CuF2 -129.
ΔE = 1×(0) + 2×(-129) − 1×(-131) − 2×(0) = -127 ± 3 kcal/mol

SrS + Dy2S3 → SrDy2S4
Formation energies (kcal/mol): SrS -115; Dy2S3 -276; SrDy2S4 -397.
ΔE = 1×(-397) − 1×(-115) − 1×(-276) = -6 ± 4 kcal/mol

PuO2 + PtO2: no products of lower energy found

MgS + Tl2S: no products of lower energy found

4 EuCl3 + Hf → 4 EuCl2 + HfCl4
Formation energies (kcal/mol): EuCl3 -221.9; Hf 0.0; EuCl2 -197.3; HfCl4 -239.8.
ΔE = 4×(-197.3) + 1×(-239.8) − 4×(-221.9) − 1×(0.0) ≈ -141 ± 8 kcal/mol

PbTe + PtTe2: no products of lower energy found


3 PbS + 2 Ce ⟶ 3 Pb + Ce2S3
Formation energies (eV): PbS −0.99; Ce 0.00; Pb 0.00; Ce2S3 −12.32.
ΔE = 3×(0.00) + 1×(−12.32) − 3×(−0.99) − 2×(0.00) = −9.35 ± 0.3 eV

3 PF5 + 5 Y ⟶ 3 P + 5 YF3
Formation energies (eV): PF5 −16.811; Y 0.000; P 0.000; YF3 −17.974.
ΔE = 3×(0.000) + 5×(−17.974) − 3×(−16.811) − 5×(0.000) ≈ −39.44 ± 0.5 eV

3 CuCl2 + 2 Al ⟶ 3 Cu + 2 AlCl3
Formation energies (eV): CuCl2 −2.263; Al 0.000; Cu 0.000; AlCl3 −7.366.
ΔE = 3×(0.000) + 2×(−7.366) − 3×(−2.263) − 2×(0.000) ≈ −7.94 ± 0.2 eV


NiSe + Ag: no products of lower energy found

IrF4 + 2 Zn -> Ir + 2 ZnF2
Formation energies (eV): IrF4 -6.940; Zn 0.000; Ir 0.000; ZnF2 -8.007.
ΔE = 1×(0.000) + 2×(-8.007) − 1×(-6.940) − 2×(0.000) ≈ -9.07 ± 0.14 eV

2 RbF + SiF4 -> Rb2SiF6
Formation energies (eV): RbF -5.78; SiF4 -17.15; Rb2SiF6 -31.04.
ΔE = 1×(-31.04) − 2×(-5.78) − 1×(-17.15) = -2.33 ± 0.07 eV

3 OsCl4 + 4 Ac -> 3 Os + 4 AcCl3
Formation energies (eV): OsCl4 -2.49; Ac 0.00; Os 0.00; AcCl3 -11.49.
ΔE = 3×(0.00) + 4×(-11.49) − 3×(-2.49) − 4×(0.00) = -38.49 ± 0.4 eV

3 PbSe + 2 Sm -> 3 Pb + Sm2Se3
Formation energies (eV): PbSe -1.014; Sm 0.000; Pb 0.000; Sm2Se3 -10.881.
ΔE = 3×(0.000) + 1×(-10.881) − 3×(-1.014) − 2×(0.000) ≈ -7.84 ± 0.3 eV

ZrSe2 + Ti -> TiSe + ZrSe
Formation energies (eV): ZrSe2 -4.56; Ti 0.00; TiSe -2.61; ZrSe -3.19.
ΔE = 1×(-2.61) + 1×(-3.19) − 1×(-4.56) − 1×(0.00) = -1.24 ± 0.15 eV

In2S3 + Os: no products of lower energy found

16 Rb2Se + 8 HgSe -> Rb2Hg3Se4 + 5 Rb6HgSe4
Formation energies (eV): Rb2Se -3.748; HgSe -0.551; Rb2Hg3Se4 -6.510; Rb6HgSe4 -12.839.
ΔE = 1×(-6.510) + 5×(-12.839) − 16×(-3.748) − 8×(-0.551) ≈ -6.33 ± 1.2 eV

2 In2Se3 + W -> 4 InSe + WSe2
Formation energies (eV): In2Se3 -3.296; W 0.000; InSe -1.264; WSe2 -1.907.
ΔE = 4×(-1.264) + 1×(-1.907) − 2×(-3.296) − 1×(0.000) ≈ -0.37 ± 0.4 eV

VCl5 + MoCl6: no products of lower energy found